# Relaxed crystal structures (computed, from a machine-learned potential, ±5 kJ/mol per atom)

### Dy2Pt9Ge3
Space group C2/c (No. 15), 56 atoms in the conventional cell
Cell: a = 13.305 Å, b = 7.753 Å, c = 9.933 Å, β = 116.91 °
Dy ×8; neighbours 11 Pt at 2.91–3.20 Å, 6 Ge at 3.28–3.42 Å, 3 Dy at 4.43–4.52 Å
Ge ×8; neighbours 8 Pt at 2.43–2.87 Å, 4 Dy at 3.28–3.38 Å
Ge ×4; neighbours 8 Pt at 2.46–2.68 Å, 4 Dy at 3.37–3.42 Å
Pt ×8; neighbours 3 Ge at 2.59–2.87 Å, 9 Pt at 2.77–3.30 Å, 2 Dy at 2.99 Å
Pt ×8; neighbours 3 Ge at 2.51–2.68 Å, 6 Pt at 2.70–3.14 Å, 3 Dy at 2.91–2.98 Å
Pt ×8; neighbours 3 Ge at 2.49–2.69 Å, 6 Pt at 2.72–3.02 Å, 3 Dy at 2.92–3.03 Å
Pt ×8; neighbours 2 Ge at 2.43–2.46 Å, 8 Pt at 2.72–3.30 Å, 2 Dy at 3.06–3.20 Å
Pt ×4; neighbours 2 Ge at 2.45 Å, 8 Pt at 2.70–3.29 Å, 2 Dy at 3.14 Å
Volume 228.4 Å³ per formula unit, formation energy -1080 kJ/mol

### V4O3F9
Space group P1 (No. 1), 32 atoms in the conventional cell
Cell: a = 5.082 Å, b = 5.279 Å, c = 16.969 Å, α = 88.47 °, β = 81.60 °, γ = 61.29 °
V ×1; neighbours 1 O at 1.62 Å, 5 F at 1.91–2.02 Å
V ×1; neighbours 2 O at 1.62–1.98 Å, 4 F at 1.93–1.99 Å
V ×1; neighbours 4 F at 1.89 Å, 2 O at 1.99 Å
V ×1; neighbours 5 F at 1.90–1.94 Å, 1 O at 1.99 Å
V ×1; neighbours 1 O at 1.63 Å, 5 F at 1.92–2.00 Å
V ×1; neighbours 2 O at 1.62–1.97 Å, 4 F at 1.91–2.01 Å
V ×1; neighbours 1 O at 1.63 Å, 5 F at 1.91–2.04 Å
V ×1; neighbours 2 O at 1.63–1.99 Å, 4 F at 1.92–1.99 Å
O ×1; neighbours 2 V at 1.63–1.98 Å
O ×1; neighbours 2 V at 1.62–1.99 Å
O ×1; neighbours 2 V at 1.62–1.99 Å
O ×1; neighbours 2 V at 1.63–1.99 Å
O ×1; neighbours 2 V at 1.62–1.99 Å
O ×1; neighbours 2 V at 1.63–1.97 Å
F ×1; neighbours 2 V at 1.93 Å
F ×1; neighbours 2 V at 1.91–2.02 Å
F ×1; neighbours 2 V at 1.90–1.95 Å
F ×1; neighbours 2 V at 1.90–1.96 Å
F ×1; neighbours 2 V at 1.91–2.04 Å
F ×1; neighbours 2 V at 1.90–1.94 Å
F ×1; neighbours 2 V at 1.94–1.99 Å
F ×1; neighbours 2 V at 1.92–1.94 Å
F ×1; neighbours 2 V at 1.92 Å
F ×1; neighbours 2 V at 1.91–1.94 Å
F ×1; neighbours 2 V at 1.92 Å
F ×1; neighbours 2 V at 1.93 Å
F ×1; neighbours 2 V at 1.89–1.96 Å
F ×1; neighbours 2 V at 1.92–1.93 Å
F ×1; neighbours 2 V at 1.90–1.95 Å
F ×1; neighbours 2 V at 1.91–1.95 Å
F ×1; neighbours 2 V at 1.99–2.00 Å
F ×1; neighbours 2 V at 1.93–2.01 Å
Volume 197.2 Å³ per formula unit, formation energy -4535 kJ/mol

### Ce5Si4
Space group P4_12_12 (No. 92), 36 atoms in the conventional cell
Cell: a = 7.909 Å, c = 14.831 Å
Ce ×4; neighbours 6 Si at 3.09–3.21 Å, 8 Ce at 3.48–3.69 Å
Ce ×8; neighbours 6 Si at 3.14–3.34 Å, 11 Ce at 3.64–4.28 Å
Ce ×8; neighbours 6 Si at 2.95–3.08 Å, 10 Ce at 3.48–4.28 Å
Si ×8; neighbours 1 Si at 2.48 Å, 7 Ce at 2.95–3.25 Å
Si ×8; neighbours 1 Si at 2.48 Å, 8 Ce at 3.05–3.34 Å
Volume 231.9 Å³ per formula unit, formation energy -650 kJ/mol

### NiMn4Se5
Space group Immm (No. 71), 20 atoms in the conventional cell
Cell: a = 3.786 Å, b = 5.368 Å, c = 18.942 Å
Mn ×4; neighbours 6 Se at 2.66–2.71 Å
Mn ×4; neighbours 6 Se at 2.69–2.74 Å
Ni ×2; neighbours 6 Se at 2.57–2.68 Å
Se ×4; neighbours 2 Ni at 2.57 Å, 4 Mn at 2.69–2.74 Å
Se ×4; neighbours 6 Mn at 2.69–2.71 Å
Se ×2; neighbours 4 Mn at 2.66 Å, 2 Ni at 2.68 Å
Volume 192.5 Å³ per formula unit, formation energy -767 kJ/mol

### NaInW2O8
Space group P2/c (No. 13), 24 atoms in the conventional cell
Cell: a = 10.048 Å, b = 5.785 Å, c = 5.017 Å, β = 91.04 °
Na ×2; neighbours 6 O at 2.30–2.41 Å
In ×2; neighbours 6 O at 2.08–2.27 Å
W ×4; neighbours 6 O at 1.73–2.20 Å
O ×4; neighbours 2 W at 1.86–2.07 Å, 1 Na at 2.30 Å
O ×4; neighbours 1 W at 1.73 Å, 2 Na at 2.34–2.41 Å
O ×4; neighbours 2 W at 1.96–2.20 Å, 1 In at 2.08 Å
O ×4; neighbours 1 W at 1.86 Å, 2 In at 2.14–2.27 Å
Volume 145.8 Å³ per formula unit, formation energy -2581 kJ/mol

### La5Si3
Space group I4/mcm (No. 140), 32 atoms in the conventional cell
Cell: a = 7.963 Å, c = 13.965 Å
La ×16; neighbours 5 Si at 3.12–3.26 Å, 11 La at 3.29–4.14 Å
La ×4; neighbours 6 Si at 3.21–3.49 Å, 8 La at 3.58 Å
Si ×8; neighbours 1 Si at 2.54 Å, 8 La at 3.12–3.21 Å
Si ×4; neighbours 10 La at 3.26–3.49 Å
Volume 221.4 Å³ per formula unit, formation energy -490 kJ/mol